Relaxed crystal structures (computed, ±0.05 eV per atom)

### Mg2Zn
Space group C2/m (No. 12), 12 atoms in the conventional cell
Cell: a = 10.391 Å, b = 3.123 Å, c = 7.906 Å, β = 112.84 °
Mg ×4 at 0.6604 0.5000 0.0913
Mg ×4 at 0.9934 0.5000 0.2938
Zn ×4 at 0.8074 0.0000 0.4101
Volume 59.1 Å³ per formula unit, formation energy -0.02 eV per formula unit

### MgZn
Space group R-3m (No. 166), 18 atoms in the conventional cell
Cell: a = 5.282 Å, c = 13.436 Å
Mg ×6 at 0.3333 0.6667 0.5459
Mg ×3 at 0.0000 0.0000 0.5000
Zn ×9 at 0.8333 0.6667 0.6667
Volume 36.1 Å³ per formula unit, formation energy -0.11 eV per formula unit

### Mg2Zn
Space group Cmcm (No. 63), 12 atoms in the conventional cell
Cell: a = 3.102 Å, b = 15.293 Å, c = 5.011 Å
Mg ×4 at 0.0000 0.8758 0.2500
Mg ×4 at 0.0000 0.5602 0.2500
Zn ×4 at 0.5000 0.7199 0.2500
Volume 59.4 Å³ per formula unit, formation energy 0.06 eV per formula unit

* * *

Relaxed crystal structure (±1.2 kcal/mol per atom)

### Mg2Zn
Space group Amm2 (No. 38), 12 atoms in the conventional cell
Cell: a = 4.776 Å, b = 3.126 Å, c = 15.763 Å
Mg ×2 at 0.5000 0.5000 0.4961
Mg ×2 at 0.5000 0.5000 0.1707
Mg ×2 at 0.5000 0.0000 0.3344
Mg ×2 at 0.0000 0.5000 0.0539
Zn ×2 at 0.0000 0.5000 0.3846
Zn ×2 at 0.0000 0.0000 0.2257
Volume 58.8 Å³ per formula unit, formation energy 1 kcal/mol